## Mixtures of solids and their lowest-energy products at 0 K (calculated, machine-learned potential)

BaTe + Dy: no products of lower energy found
CsF + U: no products of lower energy found
Dy2Se3 + Mn: no products of lower energy found
GaF3 + Pd: no products of lower energy found

---

Ac2O3 + Ce2O3: no products of lower energy found

2 HoI3 + 3 Ba -> 2 Ho + 3 BaI2
Formation energies (kJ/mol): HoI3 -580.9; Ba 0.0; Ho 0.0; BaI2 -610.2.
ΔE = 2×(0.0) + 3×(-610.2) − 2×(-580.9) − 3×(0.0) ≈ -669 ± 20 kJ/mol

YI3 + EuI2: no products of lower energy found

GeI4 + 2 Ba -> Ge + 2 BaI2
Formation energies (kJ/mol): GeI4 -159.8; Ba 0.0; Ge 0.0; BaI2 -610.2.
ΔE = 1×(0.0) + 2×(-610.2) − 1×(-159.8) − 2×(0.0) ≈ -1061 ± 13 kJ/mol

---

2 B2S3 + 5 W ⟶ 2 WB2 + 3 WS2   -4.12 ± 0.5 eV
3 MoSe2 + 4 Er ⟶ 3 Mo + 2 Er2Se3   -14.74 ± 0.5 eV
CaF2 + Mn: no products of lower energy found
BaS + Y2S3 ⟶ BaY2S4   -0.54 ± 0.16 eV
Fe2O3 + Nb2O5 ⟶ 2 FeNbO4   -0.20 ± 0.2 eV
TaBr5 + EuBr2: no products of lower energy found

---

3 CuF2 + 2 Ga → 3 Cu + 2 GaF3   -6.73 ± 0.2 eV
SbBr3 + W: no products of lower energy found
CoS + 2 Na → Co + Na2S   -3.00 ± 0.14 eV

---

4 FeSe + PtSe2 = FePt + 3 FeSe2   -21 ± 8 kcal/mol
PtCl2 + LiCl: no products of lower energy found
3 PuSe2 + 4 Nd = Pu + 4 NdSe + 2 PuSe   -225 ± 11 kcal/mol

---

NiS + MoS2: no products of lower energy found
SrI2 + Ga: no products of lower energy found
PbSe2 + 2 Ag → Ag2Se + PbSe   -0.47 ± 0.19 eV
CF4 + NbF5: no products of lower energy found
7 PdS2 + 14 Mn → MnPd3 + 13 MnS + Pd4S   -25.14 ± 1.2 eV
Rb2S + Th → 2 Rb + ThS   -0.43 ± 0.3 eV